Crystal structure (calculated, ±0.03 eV/atom)

BaHo2S4
Space group Pnma (No. 62), 28 atoms in the conventional cell
Cell: a = 12.122 Å, b = 4.025 Å, c = 14.401 Å
Ba ×4 at 0.2574 0.2500 0.3395; neighbours 8 S at 3.17–3.35 Å
Ho ×4 at 0.9317 0.2500 0.3905; neighbours 6 S at 2.69–2.75 Å
Ho ×4 at 0.9205 0.2500 0.8973; neighbours 6 S at 2.69–2.75 Å
S ×4 at 0.7074 0.2500 0.8352; neighbours 3 Ho at 2.73 Å, 2 Ba at 3.25 Å
S ×4 at 0.6244 0.2500 0.5223; neighbours 3 Ho at 2.73–2.75 Å, 2 Ba at 3.17 Å
S ×4 at 0.5220 0.2500 0.2829; neighbours 3 Ho at 2.69–2.73 Å, 2 Ba at 3.31–3.35 Å
S ×4 at 0.9192 0.2500 0.5769; neighbours 3 Ho at 2.69–2.75 Å, 2 Ba at 3.18 Å
Volume 175.7 Å³ per formula unit, formation energy -2.492 eV/atom